# Crystal structures (computed, machine-learned potential, ±0.05 eV per atom)

Li4Ce3Ge4
Space group Immm (No. 71), 22 atoms in the conventional cell
Cell: a = 4.426 Å, b = 6.828 Å, c = 14.665 Å
Li ×8 at 0.5000 0.8109 0.6703; neighbours 1 Li at 2.58 Å, 4 Ge at 2.64–2.73 Å, 5 Ce at 3.12–3.58 Å
Ce ×2 at 0.5000 0.5000 0.0000; neighbours 6 Ge at 3.09–3.13 Å, 8 Li at 3.58 Å, 6 Ce at 3.92–4.43 Å
Ce ×4 at 0.0000 0.5000 0.6320; neighbours 6 Li at 3.12–3.17 Å, 8 Ge at 3.17–3.62 Å, 5 Ce at 3.87–4.43 Å
Ge ×4 at 0.5000 0.6846 0.5000; neighbours 1 Ge at 2.52 Å, 2 Li at 2.64 Å, 6 Ce at 3.09–3.20 Å
Ge ×4 at 0.5000 0.5000 0.7869; neighbours 6 Li at 2.64–2.73 Å, 5 Ce at 3.13–3.62 Å
Volume 221.6 Å³ per formula unit, formation energy -7.98 eV per formula unit

Cs3SbF6
Space group R3m (No. 160), 30 atoms in the conventional cell
Cell: a = 11.634 Å, c = 10.006 Å
Cs ×9 at 0.1670 0.3340 0.8364; neighbours 6 F at 2.85–3.21 Å, 1 Sb at 3.62 Å
Sb ×3 at 0.3333 0.6667 0.6373; neighbours 6 F at 2.01–2.34 Å, 3 Cs at 3.62 Å
F ×9 at 0.5552 0.4448 0.2401; neighbours 1 Sb at 2.34 Å, 3 Cs at 2.85–3.05 Å
F ×9 at 0.0764 0.9236 0.0998; neighbours 1 Sb at 2.01 Å, 3 Cs at 2.99–3.21 Å
Volume 390.9 Å³ per formula unit, formation energy -26.63 eV per formula unit

LaHg2Sn
Space group I4/mmm (No. 139), 8 atoms in the conventional cell
Cell: a = 4.731 Å, c = 9.084 Å
La ×2 at 0.5000 0.5000 0.5000; neighbours 8 Hg at 3.28 Å, 4 Sn at 3.35 Å, 4 La at 4.73 Å
Sn ×2 at 0.0000 0.0000 0.5000; neighbours 8 Hg at 3.28 Å, 4 La at 3.35 Å
Hg ×4 at 0.5000 0.0000 0.2500; neighbours 4 Sn at 3.28 Å, 4 La at 3.28 Å
Volume 101.7 Å³ per formula unit, formation energy -2.29 eV per formula unit

LiRhGe2
Space group P-1 (No. 2), 4 atoms in the conventional cell
Cell: a = 2.965 Å, b = 4.245 Å, c = 5.241 Å, α = 91.69 °, β = 105.85 °, γ = 108.88 °
Li ×1 at 0.0000 0.0000 0.0000; neighbours 4 Ge at 2.54 Å, 4 Rh at 2.63–3.35 Å, 2 Li at 2.97 Å
Ge ×2 at 0.3358 0.4604 0.7310; neighbours 3 Rh at 2.51–2.59 Å, 2 Li at 2.54 Å, 3 Ge at 2.69–2.84 Å
Rh ×1 at 0.5000 0.0000 0.5000; neighbours 6 Ge at 2.51–2.59 Å, 4 Li at 2.63–3.35 Å, 2 Rh at 2.97 Å
Volume 59.5 Å³ per formula unit, formation energy -1.44 eV per formula unit

AlHSiO4
Space group P2_1/c (No. 14), 28 atoms in the conventional cell
Cell: a = 6.946 Å, b = 4.347 Å, c = 9.150 Å, β = 129.87 °
Al ×4 at 0.8589 0.4736 0.5637; neighbours 6 O at 1.86–1.95 Å
Si ×4 at 0.5944 0.4764 0.1807; neighbours 6 O at 1.72–2.11 Å
H ×4 at 0.8614 0.9607 0.3118; neighbours 1 O at 1.00 Å
O ×4 at 0.3940 0.2972 0.6538; neighbours 2 Si at 1.72–1.76 Å, 1 Al at 1.89 Å
O ×4 at 0.6272 0.3108 0.0209; neighbours 2 Si at 1.73–1.77 Å, 1 Al at 1.86 Å
O ×4 at 0.8630 0.3043 0.3761; neighbours 1 Si at 1.72 Å, 2 Al at 1.88 Å
O ×4 at 0.1336 0.2923 0.2603; neighbours 1 H at 1.00 Å, 2 Al at 1.88–1.95 Å, 1 Si at 2.11 Å
Volume 53.0 Å³ per formula unit, formation energy -19.71 eV per formula unit

TbFeGa
Space group P6_3/mmc (No. 194), 6 atoms in the conventional cell
Cell: a = 4.376 Å, c = 6.906 Å
Tb ×2 at 0.0000 0.0000 0.5000; neighbours 6 Fe at 3.06 Å, 6 Ga at 3.06 Å, 8 Tb at 3.45–4.38 Å
Ga ×2 at 0.6667 0.3333 0.7500; neighbours 3 Fe at 2.53 Å, 6 Tb at 3.06 Å
Fe ×2 at 0.6667 0.3333 0.2500; neighbours 3 Ga at 2.53 Å, 6 Tb at 3.06 Å
Volume 57.3 Å³ per formula unit, formation energy -0.86 eV per formula unit


### W2TeSe3
Space group P3m1 (No. 156), 12 atoms in the conventional cell
Cell: a = 3.333 Å, c = 35.342 Å
Te ×1; neighbours 3 W at 2.69 Å
Te ×1; neighbours 3 W at 2.69 Å
W ×1; neighbours 6 Se at 2.54 Å
W ×1; neighbours 6 Se at 2.54 Å
W ×1; neighbours 6 Se at 2.54 Å
W ×1; neighbours 6 Te at 2.69 Å, 6 W at 3.33 Å
Se ×1; neighbours 3 W at 2.54 Å
Se ×1; neighbours 3 W at 2.54 Å
Se ×1; neighbours 3 W at 2.54 Å
Se ×1; neighbours 3 W at 2.54 Å
Se ×1; neighbours 3 W at 2.54 Å
Se ×1; neighbours 3 W at 2.54 Å
Volume 170.0 Å³ per formula unit, formation energy -2.78 eV per formula unit
Same arrangement of atoms: Mo2TeSe3

---

### Nb6OsAu
Space group Pm-3 (No. 200), 8 atoms in the conventional cell
Cell: a = 5.156 Å
Nb ×6; neighbours 10 Nb at 2.53–3.16 Å, 2 Os at 2.87 Å, 2 Au at 2.89 Å
Os ×1; neighbours 12 Nb at 2.87 Å
Au ×1; neighbours 12 Nb at 2.89 Å
Volume 137.1 Å³ per formula unit, formation energy -1.70 eV per formula unit
Same arrangement of atoms: V6GaSi, V6AlSn, Nb6AlGa, Nb6SiGe

---

### SrCuAs2O7
Space group P2_1/c (No. 14), 44 atoms in the conventional cell
Cell: a = 5.546 Å, b = 8.262 Å, c = 13.793 Å, β = 111.91 °
Sr ×4; neighbours 9 O at 2.50–3.03 Å
Cu ×4; neighbours 5 O at 1.92–2.26 Å
As ×4; neighbours 4 O at 1.65–1.75 Å
As ×4; neighbours 4 O at 1.65–1.73 Å
O ×4; neighbours 1 As at 1.65 Å, 2 Sr at 2.50–2.57 Å
O ×4; neighbours 1 As at 1.65 Å, 1 Cu at 2.26 Å, 2 Sr at 2.70–3.03 Å
O ×4; neighbours 2 As at 1.73–1.75 Å
O ×4; neighbours 1 As at 1.69 Å, 1 Cu at 1.99 Å, 1 Sr at 2.72 Å
O ×4; neighbours 1 As at 1.68 Å, 1 Cu at 1.97 Å, 1 Sr at 2.57 Å
O ×4; neighbours 1 As at 1.66 Å, 1 Cu at 1.92 Å, 1 Sr at 2.65 Å
O ×4; neighbours 1 As at 1.68 Å, 1 Cu at 2.02 Å, 2 Sr at 2.61–2.90 Å
Volume 146.6 Å³ per formula unit, formation energy -20.55 eV per formula unit

---

### EuVO4
Space group I4_1/amd (No. 141), 24 atoms in the conventional cell
Cell: a = 7.219 Å, c = 6.345 Å
Eu ×4; neighbours 8 O at 2.35–2.46 Å
V ×4; neighbours 4 O at 1.71 Å
O ×16; neighbours 1 V at 1.71 Å, 2 Eu at 2.35–2.46 Å
Volume 82.7 Å³ per formula unit, formation energy -18.13 eV per formula unit
Same arrangement of atoms: YPO4, NdSiO4, PrSiO4, TbAsO4

---

### LiCaGaF6
Space group P-31c (No. 163), 18 atoms in the conventional cell
Cell: a = 5.050 Å, c = 9.725 Å
Li ×2; neighbours 6 F at 2.00 Å
Ca ×2; neighbours 6 F at 2.27 Å
Ga ×2; neighbours 6 F at 1.88 Å
F ×12; neighbours 1 Ga at 1.88 Å, 1 Li at 2.00 Å, 1 Ca at 2.27 Å
Volume 107.4 Å³ per formula unit, formation energy -31.29 eV per formula unit
Same arrangement of atoms: LaCrTeO6, YCrTeO6, LiCaAlF6, CrBiTeO6

---

### MgFe6Sb10I6O18
Space group P1 (No. 1), 41 atoms in the conventional cell
Cell: a = 8.007 Å, b = 8.767 Å, c = 12.283 Å, α = 75.73 °, β = 84.66 °, γ = 71.98 °
Mg ×1; neighbours 1 O at 2.05 Å, 3 I at 2.74–2.90 Å
Fe ×1; neighbours 3 O at 1.92–2.18 Å, 3 I at 2.88–3.33 Å
Fe ×1; neighbours 3 O at 1.95–2.11 Å, 2 I at 2.75–3.07 Å
Fe ×1; neighbours 4 O at 2.02–2.18 Å
Fe ×1; neighbours 5 O at 2.07–2.48 Å, 1 I at 2.98 Å
Fe ×1; neighbours 5 O at 2.00–2.25 Å, 1 I at 3.31 Å
Fe ×1; neighbours 5 O at 2.01–2.27 Å, 1 I at 2.88 Å
Sb ×1; neighbours 3 O at 1.96–2.05 Å, 1 I at 3.17 Å
Sb ×1; neighbours 3 O at 1.97–2.09 Å, 1 I at 3.12 Å
Sb ×1; neighbours 2 O at 2.10–2.12 Å
Sb ×1; neighbours 4 O at 2.03–2.22 Å
Sb ×1; neighbours 3 O at 1.97–2.04 Å, 1 I at 3.28 Å
Sb ×1; neighbours 3 O at 1.96–2.00 Å
Sb ×1; neighbours 4 O at 1.97–2.29 Å
Sb ×1; neighbours 4 O at 1.98–2.19 Å
Sb ×1; neighbours 3 O at 1.96–2.01 Å, 1 I at 3.28 Å
Sb ×1; neighbours 3 O at 1.97–2.01 Å, 1 I at 3.21 Å
I ×1; neighbours 2 Fe at 2.98–3.31 Å, 2 Sb at 3.28 Å
I ×1; neighbours 1 Mg at 2.76 Å, 1 Fe at 2.88 Å, 1 Sb at 3.21 Å
I ×1; neighbours 1 Mg at 2.74 Å, 1 Fe at 2.88 Å
I ×1; neighbours 1 Fe at 2.75 Å
I ×1; neighbours 1 Mg at 2.90 Å, 1 Fe at 3.10 Å, 1 Sb at 3.17 Å
I ×1; neighbours 2 Fe at 3.07–3.33 Å, 1 Sb at 3.12 Å
O ×1; neighbours 1 Sb at 2.02 Å, 3 Fe at 2.05–2.15 Å
O ×1; neighbours 1 Sb at 1.98 Å, 3 Fe at 2.12–2.18 Å
O ×1; neighbours 1 Fe at 2.00 Å, 2 Sb at 2.04–2.09 Å
O ×1; neighbours 1 Fe at 2.01 Å, 2 Sb at 2.04 Å
O ×1; neighbours 1 Sb at 1.98 Å, 3 Fe at 2.07–2.25 Å
O ×1; neighbours 1 Sb at 1.99 Å, 3 Fe at 2.11–2.25 Å
O ×1; neighbours 2 Sb at 1.97–2.11 Å, 1 Fe at 2.18 Å
O ×1; neighbours 2 Sb at 2.00–2.18 Å, 2 Fe at 2.15–2.27 Å
O ×1; neighbours 2 Sb at 2.04 Å, 1 Fe at 2.07 Å
O ×1; neighbours 1 Sb at 1.99 Å, 1 Fe at 2.02 Å, 1 Mg at 2.05 Å
O ×1; neighbours 1 Fe at 1.95 Å, 2 Sb at 1.98–2.16 Å
O ×1; neighbours 2 Fe at 1.92–2.23 Å, 1 Sb at 1.96 Å
O ×1; neighbours 3 Sb at 1.96–2.29 Å
O ×1; neighbours 3 Sb at 2.01–2.22 Å, 1 Fe at 2.48 Å
O ×1; neighbours 2 Sb at 1.97 Å
O ×1; neighbours 2 Sb at 1.96–2.01 Å
O ×1; neighbours 2 Sb at 1.99–2.03 Å, 1 Fe at 2.01 Å
O ×1; neighbours 2 Sb at 1.97–2.12 Å, 1 Fe at 2.00 Å
Volume 794.5 Å³ per formula unit, formation energy -50.46 eV per formula unit

---

### K3RhCl6
Space group P2_1/c (No. 14), 40 atoms in the conventional cell
Cell: a = 12.383 Å, b = 7.374 Å, c = 11.724 Å, β = 108.14 °
K ×4; neighbours 9 Cl at 3.16–3.55 Å
K ×4; neighbours 8 Cl at 2.98–3.65 Å
K ×4; neighbours 8 Cl at 3.08–3.34 Å
Rh ×2; neighbours 6 Cl at 2.33–2.36 Å
Rh ×2; neighbours 6 Cl at 2.34 Å
Cl ×4; neighbours 1 Rh at 2.36 Å, 5 K at 3.11–3.65 Å
Cl ×4; neighbours 1 Rh at 2.33 Å, 4 K at 2.98–3.39 Å
Cl ×4; neighbours 1 Rh at 2.34 Å, 4 K at 3.08–3.10 Å
Cl ×4; neighbours 1 Rh at 2.35 Å, 4 K at 3.12–3.55 Å
Cl ×4; neighbours 1 Rh at 2.35 Å, 4 K at 3.06–3.34 Å
Cl ×4; neighbours 1 Rh at 2.34 Å, 4 K at 3.12–3.34 Å
Volume 254.3 Å³ per formula unit, formation energy -17.07 eV per formula unit

---

### Na4Ca3SnSiS5O24
Space group P1 (No. 1), 114 atoms in the conventional cell
Cell: a = 8.789 Å, b = 8.807 Å, c = 23.231 Å, α = 88.42 °, β = 88.35 °, γ = 62.23 °
Na: neighbours 5 to 8 O at 2.18–2.99 Å
Ca: neighbours 6 to 7 O at 2.12–3.00 Å
Si: neighbours 4 O at 1.58–1.69 Å
Sn: neighbours 6 O at 1.91–2.24 Å
S: neighbours 4 O at 1.44–1.55 Å
O: neighbours 0 to 1 S at 1.44–1.55 Å, 0 to 2 Ca at 2.12–3.00 Å, 0 to 3 Na at 2.18–2.99 Å, 0 to 1 Si at 1.58–1.69 Å, 0 to 1 Sn at 1.91–2.24 Å
Volume 530.1 Å³ per formula unit, formation energy -85.78 eV per formula unit